Relaxed crystal structures (computed, ±0.03 eV/atom)

### Mg14WBO16
Space group P4mm (No. 99), 32 atoms in the conventional cell
Cell: a = 8.542 Å, c = 4.171 Å
Mg ×2 at 0.5000 0.0000 0.9941; neighbours 6 O at 1.94–2.15 Å
Mg ×4 at 0.5000 0.7606 0.4942; neighbours 6 O at 2.04–2.23 Å
Mg ×4 at 0.0000 0.7531 0.4930; neighbours 6 O at 2.09–2.25 Å
Mg ×4 at 0.7596 0.7596 0.9946; neighbours 6 O at 2.07–2.22 Å
B ×1 at 0.0000 0.0000 0.9995; neighbours 1 O at 1.33 Å
W ×1 at 0.5000 0.5000 0.9942; neighbours 6 O at 2.09–2.12 Å
O ×4 at 0.7483 0.5000 0.9942; neighbours 5 Mg at 2.09–2.22 Å, 1 W at 2.12 Å
O ×4 at 0.7276 0.0000 0.9940; neighbours 5 Mg at 1.94–2.10 Å
O ×4 at 0.7510 0.7510 0.4941; neighbours 6 Mg at 2.09–2.15 Å
O ×1 at 0.5000 0.5000 0.4943; neighbours 2 W at 2.09 Å, 4 Mg at 2.23 Å
O ×2 at 0.5000 0.0000 0.4940; neighbours 6 Mg at 2.04–2.16 Å
O ×1 at 0.0000 0.0000 0.6798; neighbours 1 B at 1.33 Å, 4 Mg at 2.25 Å
Volume 304.3 Å³ per formula unit, formation energy -2.719 eV/atom

### Mg6YBO8
Space group P1 (No. 1), 16 atoms in the conventional cell
Cell: a = 4.095 Å, b = 4.196 Å, c = 9.660 Å, α = 87.74 °, β = 89.07 °, γ = 88.86 °
Y ×1 at 0.9709 0.0381 0.9991; neighbours 6 O at 2.21–2.54 Å
Mg ×1 at 0.9989 0.0114 0.4948; neighbours 6 O at 2.05–2.42 Å
Mg ×1 at 0.5003 0.5101 0.4978; neighbours 6 O at 2.02–2.10 Å
Mg ×1 at 0.5041 0.0330 0.2843; neighbours 5 O at 2.05–2.10 Å
Mg ×1 at 0.4926 0.9803 0.7334; neighbours 6 O at 2.05–2.26 Å
Mg ×1 at 0.0108 0.5273 0.2686; neighbours 6 O at 2.05–2.21 Å
Mg ×1 at 0.9919 0.4954 0.7089; neighbours 5 O at 2.04–2.16 Å
B ×1 at 0.4264 0.5058 0.0060; neighbours 2 O at 1.39–1.42 Å
O ×1 at 0.0035 0.0264 0.2612; neighbours 5 Mg at 2.05–2.25 Å, 1 Y at 2.54 Å
O ×1 at 0.9932 0.9988 0.7452; neighbours 5 Mg at 2.05–2.42 Å, 1 Y at 2.46 Å
O ×1 at 0.5116 0.5330 0.2886; neighbours 5 Mg at 2.02–2.10 Å
O ×1 at 0.4916 0.4864 0.7068; neighbours 5 Mg at 2.02–2.13 Å
O ×1 at 0.5068 0.8066 0.9518; neighbours 1 B at 1.39 Å, 1 Mg at 2.21 Å, 2 Y at 2.21–2.43 Å
O ×1 at 0.4988 0.0099 0.4994; neighbours 6 Mg at 2.05–2.26 Å
O ×1 at 0.0981 0.5266 0.0565; neighbours 1 B at 1.42 Å, 1 Mg at 2.07 Å, 2 Y at 2.22–2.25 Å
O ×1 at 0.0004 0.5111 0.4977; neighbours 6 Mg at 2.04–2.21 Å
Volume 165.8 Å³ per formula unit, formation energy -2.854 eV/atom